Crystal structures (calculated, ±0.05 eV/atom)

LaPdSb
Space group P6_3mc (No. 186), 6 atoms in the conventional cell
Cell: a = 4.582 Å, c = 8.113 Å
La ×2 at 0.0000 0.0000 0.9996; neighbours 6 Pd at 3.24–3.43 Å, 6 Sb at 3.29–3.38 Å, 8 La at 4.06–4.58 Å
Sb ×2 at 0.6667 0.3333 0.7403; neighbours 3 Pd at 2.66 Å, 6 La at 3.29–3.38 Å
Pd ×2 at 0.6667 0.3333 0.2692; neighbours 3 Sb at 2.66 Å, 6 La at 3.24–3.43 Å
Volume 73.8 Å³ per formula unit, formation energy -1.275 eV/atom

LiMgP
Space group F-43m (No. 216), 12 atoms in the conventional cell
Cell: a = 5.715 Å
Li ×4 at 0.0000 0.0000 0.0000; neighbours 4 Mg at 2.47 Å, 4 P at 2.47 Å
Mg ×4 at 0.7500 0.7500 0.7500; neighbours 4 Li at 2.47 Å, 6 P at 2.86 Å
P ×4 at 0.7500 0.7500 0.2500; neighbours 4 Li at 2.47 Å, 6 Mg at 2.86 Å
Volume 46.7 Å³ per formula unit, formation energy -0.527 eV/atom

SrRh2O4
Space group Pmmn (No. 59), 28 atoms in the conventional cell, origin choice 2
Cell: a = 6.115 Å, b = 11.314 Å, c = 5.308 Å
Sr ×2 at 0.7500 0.2500 0.1436; neighbours 6 O at 2.41–2.55 Å
Sr ×2 at 0.7500 0.7500 0.4626; neighbours 6 O at 2.41–2.55 Å
Rh ×4 at 0.7500 0.4945 0.5022; neighbours 6 O at 2.03–2.07 Å
Rh ×4 at 0.5000 0.5000 0.0000; neighbours 6 O at 2.03–2.07 Å
O ×4 at 0.7500 0.9129 0.1711; neighbours 3 Rh at 2.03 Å, 1 Sr at 2.41 Å
O ×4 at 0.7500 0.4065 0.8354; neighbours 3 Rh at 2.03–2.05 Å, 1 Sr at 2.41 Å
O ×8 at 0.5040 0.9054 0.6658; neighbours 3 Rh at 2.06–2.07 Å, 2 Sr at 2.55 Å
Volume 91.8 Å³ per formula unit, formation energy -1.599 eV/atom

LiYb3
Space group I4/mmm (No. 139), 8 atoms in the conventional cell
Cell: a = 5.214 Å, c = 10.814 Å
Li ×2 at 0.0000 0.0000 0.0000; neighbours 12 Yb at 3.69–3.76 Å
Yb ×4 at 0.5000 0.0000 0.7500; neighbours 8 Yb at 3.69–3.76 Å, 4 Li at 3.76 Å
Yb ×2 at 0.0000 0.0000 0.5000; neighbours 4 Li at 3.69 Å, 8 Yb at 3.76 Å
Volume 147.0 Å³ per formula unit, formation energy 0.085 eV/atom

Li4Cr5Ti3O16
Space group P1 (No. 1), 28 atoms in the conventional cell
Cell: a = 5.778 Å, b = 5.798 Å, c = 9.388 Å, α = 90.01 °, β = 90.46 °, γ = 119.71 °
Li ×1 at 0.6589 0.3250 0.8924; neighbours 4 O at 1.91–1.98 Å
Li ×1 at 0.9965 0.0112 0.9937; neighbours 4 O at 1.73–2.00 Å
Li ×1 at 0.9923 0.9962 0.4977; neighbours 4 O at 1.74–1.97 Å
Li ×1 at 0.3350 0.6713 0.3960; neighbours 4 O at 1.94 Å
Ti ×1 at 0.3407 0.1788 0.2172; neighbours 6 O at 1.92–2.04 Å, 1 Ti at 2.88 Å
Ti ×1 at 0.8429 0.6665 0.2087; neighbours 6 O at 1.91–2.04 Å, 1 Ti at 2.88 Å
Ti ×1 at 0.1581 0.8119 0.7198; neighbours 6 O at 1.89–2.13 Å
Cr ×1 at 0.6732 0.3405 0.4842; neighbours 6 O at 1.99–2.06 Å
Cr ×1 at 0.8282 0.1682 0.2144; neighbours 6 O at 1.95–2.01 Å
Cr ×1 at 0.3354 0.6618 0.9827; neighbours 6 O at 1.99–2.06 Å
Cr ×1 at 0.1743 0.3302 0.7050; neighbours 6 O at 1.84–2.04 Å
Cr ×1 at 0.6585 0.8295 0.7144; neighbours 6 O at 1.95–2.03 Å
O ×1 at 0.3326 0.1739 0.6041; neighbours 2 Cr at 1.84–2.06 Å, 1 Li at 1.97 Å, 1 Ti at 2.13 Å
O ×1 at 0.5212 0.4836 0.3393; neighbours 2 Ti at 1.92–2.04 Å, 1 Li at 1.95 Å, 1 Cr at 2.00 Å
O ×1 at 0.6613 0.3351 0.1029; neighbours 2 Ti at 1.94 Å, 1 Cr at 1.97 Å, 1 Li at 1.98 Å
O ×1 at 0.0024 0.9992 0.3129; neighbours 1 Li at 1.74 Å, 2 Ti at 1.93 Å, 1 Cr at 1.95 Å
O ×1 at 0.0047 0.0009 0.8096; neighbours 1 Li at 1.73 Å, 1 Ti at 1.92 Å, 2 Cr at 1.93 Å
O ×1 at 0.8398 0.6739 0.5998; neighbours 1 Li at 1.89 Å, 1 Ti at 1.95 Å, 2 Cr at 2.00 Å
O ×1 at 0.5184 0.0419 0.3421; neighbours 1 Li at 1.94 Å, 1 Ti at 1.96 Å, 2 Cr at 1.98–2.01 Å
O ×1 at 0.9622 0.4845 0.3401; neighbours 1 Li at 1.94 Å, 1 Ti at 1.95 Å, 2 Cr at 1.98 Å
O ×1 at 0.1650 0.8350 0.1020; neighbours 2 Ti at 1.91–2.04 Å, 1 Li at 2.00 Å, 1 Cr at 2.06 Å
O ×1 at 0.8486 0.1777 0.6062; neighbours 3 Cr at 1.87–2.04 Å, 1 Li at 1.93 Å
O ×1 at 0.0356 0.5115 0.8389; neighbours 1 Ti at 1.89 Å, 1 Li at 1.96 Å, 2 Cr at 2.01–2.04 Å
O ×1 at 0.4750 0.9568 0.8421; neighbours 1 Li at 1.91 Å, 1 Ti at 1.95 Å, 2 Cr at 1.98–1.99 Å
O ×1 at 0.3278 0.6664 0.6023; neighbours 1 Ti at 1.93 Å, 1 Li at 1.94 Å, 2 Cr at 1.95 Å
O ×1 at 0.1678 0.3280 0.1026; neighbours 1 Li at 1.89 Å, 1 Ti at 1.93 Å, 2 Cr at 2.01–2.03 Å
O ×1 at 0.4704 0.5112 0.8363; neighbours 3 Cr at 1.93–1.99 Å, 1 Li at 1.95 Å
O ×1 at 0.6733 0.8293 0.1006; neighbours 1 Li at 1.92 Å, 1 Ti at 1.95 Å, 2 Cr at 2.01 Å
Volume 273.2 Å³ per formula unit, formation energy -2.629 eV/atom

MgSbNS2Cl6
Space group Imm2 (No. 44), 22 atoms in the conventional cell
Cell: a = 7.730 Å, b = 8.636 Å, c = 9.483 Å
Mg ×2 at 0.5000 0.0000 0.3412; neighbours 4 Cl at 2.27–2.34 Å
Sb ×2 at 0.0000 0.0000 0.9724; neighbours 4 Cl at 2.40–2.65 Å
S ×4 at 0.5000 0.6730 0.9878; neighbours 1 N at 1.49 Å
N ×2 at 0.0000 0.0000 0.4894; neighbours 2 S at 1.49 Å
Cl ×4 at 0.2580 0.0000 0.2054; neighbours 1 Mg at 2.27 Å
Cl ×4 at 0.0000 0.6957 0.0112; neighbours 1 Mg at 2.34 Å, 1 Sb at 2.65 Å
Cl ×4 at 0.7275 0.5000 0.2998; neighbours 1 Sb at 2.40 Å
Volume 316.6 Å³ per formula unit, formation energy -0.792 eV/atom